# Crystal structures (computed, ±1.2 kcal/mol per atom)

### RhCuAl2
Space group P4/mmm (No. 123), 4 atoms in the conventional cell
Cell: a = 4.224 Å, c = 2.936 Å
Al ×2 at 0.0000 0.5000 0.5000; neighbours 4 Rh at 2.57 Å, 4 Cu at 2.57 Å, 6 Al at 2.94–2.99 Å
Cu ×1 at 0.0000 0.0000 0.0000; neighbours 8 Al at 2.57 Å, 2 Cu at 2.94 Å, 4 Rh at 2.99 Å
Rh ×1 at 0.5000 0.5000 0.0000; neighbours 8 Al at 2.57 Å, 2 Rh at 2.94 Å, 4 Cu at 2.99 Å
Volume 52.4 Å³ per formula unit, formation energy -61 kcal/mol

### BaSr2I6
Space group P-1 (No. 2), 18 atoms in the conventional cell
Cell: a = 8.275 Å, b = 8.365 Å, c = 11.930 Å, α = 93.66 °, β = 100.38 °, γ = 105.27 °
Ba ×2 at 0.7891 0.2097 0.9699; neighbours 7 I at 3.38–3.51 Å
Sr ×2 at 0.6923 0.6248 0.6905; neighbours 7 I at 3.25–3.43 Å
Sr ×2 at 0.2700 0.0244 0.6351; neighbours 7 I at 3.26–3.49 Å
I ×2 at 0.0008 0.4816 0.8120; neighbours 1 Sr at 3.25 Å, 2 Ba at 3.38–3.41 Å
I ×2 at 0.4640 0.3527 0.8306; neighbours 2 Sr at 3.30–3.33 Å, 1 Ba at 3.43 Å
I ×2 at 0.4838 0.8496 0.8334; neighbours 2 Sr at 3.34–3.43 Å, 2 Ba at 3.46–3.51 Å
I ×2 at 0.9967 0.9793 0.8193; neighbours 2 Sr at 3.40 Å, 2 Ba at 3.51 Å
I ×2 at 0.5732 0.2568 0.5118; neighbours 4 Sr at 3.34–3.49 Å
I ×2 at 0.0705 0.2688 0.5031; neighbours 3 Sr at 3.26–3.31 Å
Volume 389.1 Å³ per formula unit, formation energy -414 kcal/mol

### Li3CuB3O7
Space group P-1 (No. 2), 28 atoms in the conventional cell
Cell: a = 3.271 Å, b = 8.718 Å, c = 9.425 Å, α = 84.57 °, β = 88.45 °, γ = 84.83 °
Li ×2 at 0.5136 0.5901 0.6394; neighbours 4 O at 1.93–2.04 Å
Li ×2 at 0.4653 0.7547 0.0434; neighbours 5 O at 1.96–2.18 Å
Li ×2 at 0.0125 0.5275 0.1324; neighbours 5 O at 1.94–2.39 Å
Cu ×2 at 0.8983 0.8394 0.5369; neighbours 4 O at 1.91 Å
B ×2 at 0.5501 0.7107 0.3038; neighbours 3 O at 1.34–1.44 Å
B ×2 at 0.7309 0.9873 0.2510; neighbours 3 O at 1.34–1.38 Å
B ×2 at 0.9481 0.2472 0.1632; neighbours 3 O at 1.34–1.43 Å
O ×2 at 0.5873 0.7001 0.4475; neighbours 1 B at 1.36 Å, 1 Cu at 1.92 Å, 1 Li at 1.98 Å
O ×2 at 0.8290 0.0016 0.3859; neighbours 1 B at 1.34 Å, 2 Cu at 1.91 Å
O ×2 at 0.0212 0.2975 0.2926; neighbours 1 B at 1.37 Å, 1 Cu at 1.92 Å, 3 Li at 2.03–2.39 Å
O ×2 at 0.4729 0.5933 0.2285; neighbours 1 B at 1.34 Å, 4 Li at 1.93–2.13 Å
O ×2 at 0.5891 0.8527 0.2144; neighbours 2 B at 1.38–1.44 Å, 1 Li at 1.96 Å
O ×2 at 0.7655 0.1075 0.1468; neighbours 2 B at 1.38–1.43 Å, 1 Li at 2.18 Å
O ×2 at 0.0144 0.3325 0.0400; neighbours 1 B at 1.34 Å, 4 Li at 1.94–2.01 Å
Volume 133.2 Å³ per formula unit, formation energy -772 kcal/mol

### CuGdSeO
Space group P4/nmm (No. 129), 8 atoms in the conventional cell, origin choice 2
Cell: a = 3.894 Å, c = 8.636 Å
Gd ×2 at 0.2500 0.2500 0.8664; neighbours 4 O at 2.26 Å, 5 Se at 3.18–3.90 Å
Cu ×2 at 0.2500 0.7500 0.5000; neighbours 4 Se at 2.50 Å
Se ×2 at 0.2500 0.2500 0.3181; neighbours 4 Cu at 2.50 Å, 5 Gd at 3.18–3.90 Å
O ×2 at 0.7500 0.2500 0.0000; neighbours 4 Gd at 2.26 Å
Volume 65.5 Å³ per formula unit, formation energy -207 kcal/mol

### Eu2Nb4O13
Space group P1 (No. 1), 19 atoms in the conventional cell
Cell: a = 5.298 Å, b = 5.375 Å, c = 10.755 Å, α = 76.60 °, β = 80.13 °, γ = 76.53 °
Eu ×1 at 0.6197 0.3630 0.6460; neighbours 7 O at 2.25–2.47 Å
Eu ×1 at 0.9149 0.6921 0.8915; neighbours 7 O at 2.21–2.57 Å
Nb ×1 at 0.9449 0.8163 0.5174; neighbours 6 O at 1.87–2.21 Å
Nb ×1 at 0.3946 0.1783 0.9572; neighbours 6 O at 1.88–2.12 Å
Nb ×1 at 0.3750 0.6139 0.1059; neighbours 5 O at 1.83–2.02 Å
Nb ×1 at 0.2360 0.2691 0.4501; neighbours 6 O at 1.88–2.24 Å
O ×1 at 0.5714 0.0994 0.4949; neighbours 2 Nb at 1.89–2.21 Å, 1 Eu at 2.47 Å
O ×1 at 0.1449 0.4106 0.0606; neighbours 2 Nb at 1.98–2.00 Å, 1 Eu at 2.39 Å
O ×1 at 0.2604 0.4085 0.8122; neighbours 1 Nb at 1.88 Å, 2 Eu at 2.27–2.39 Å
O ×1 at 0.8582 0.5604 0.4508; neighbours 2 Nb at 1.87–2.24 Å, 1 Eu at 2.41 Å
O ×1 at 0.0383 0.0989 0.6029; neighbours 2 Nb at 1.95–2.13 Å, 1 Eu at 2.37 Å
O ×1 at 0.5952 0.8600 0.0759; neighbours 2 Nb at 1.90–2.07 Å, 1 Eu at 2.57 Å
O ×1 at 0.6919 0.0943 0.8362; neighbours 1 Nb at 1.90 Å, 2 Eu at 2.21–2.25 Å
O ×1 at 0.7850 0.6895 0.6883; neighbours 1 Nb at 1.93 Å, 2 Eu at 2.30–2.41 Å
O ×1 at 0.1182 0.0462 0.3712; neighbours 2 Nb at 1.88–1.99 Å
O ×1 at 0.2714 0.5683 0.5367; neighbours 2 Nb at 1.93–2.09 Å, 1 Eu at 2.28 Å
O ×1 at 0.3313 0.4957 0.2800; neighbours 2 Nb at 1.83–2.01 Å
O ×1 at 0.1805 0.9081 0.9820; neighbours 2 Nb at 1.99–2.02 Å, 1 Eu at 2.46 Å
O ×1 at 0.6267 0.4075 0.0047; neighbours 2 Nb at 1.89–2.12 Å, 1 Eu at 2.40 Å
Volume 287.5 Å³ per formula unit, formation energy -1291 kcal/mol

### CaEuS2
Space group P4/mmm (No. 123), 4 atoms in the conventional cell
Cell: a = 4.109 Å, c = 5.811 Å
Ca ×1 at 0.5000 0.5000 0.0000; neighbours 6 S at 2.91 Å
Eu ×1 at 0.0000 0.0000 0.5000; neighbours 6 S at 2.91 Å
S ×1 at 0.5000 0.5000 0.5000; neighbours 4 Eu at 2.91 Å, 2 Ca at 2.91 Å
S ×1 at 0.0000 0.0000 0.0000; neighbours 4 Ca at 2.91 Å, 2 Eu at 2.91 Å
Volume 98.1 Å³ per formula unit, formation energy -225 kcal/mol

### CuU2Ge2O18
Space group P1 (No. 1), 23 atoms in the conventional cell
Cell: a = 6.960 Å, b = 7.075 Å, c = 8.036 Å, α = 104.62 °, β = 114.37 °, γ = 90.86 °
U ×1 at 0.1296 0.2600 0.4986; neighbours 7 O at 1.78–2.52 Å
U ×1 at 0.8676 0.7612 0.5181; neighbours 7 O at 1.78–2.52 Å
Cu ×1 at 0.9862 0.0117 0.0072; neighbours 4 O at 1.87–1.97 Å
Ge ×1 at 0.6932 0.2670 0.5612; neighbours 4 O at 1.69–1.92 Å
Ge ×1 at 0.2948 0.7532 0.4434; neighbours 4 O at 1.69–1.92 Å
O ×1 at 0.0155 0.7884 0.1134; neighbours 1 O at 1.33 Å, 1 Cu at 1.95 Å
O ×1 at 0.9602 0.2329 0.8942; neighbours 1 O at 1.32 Å, 1 Cu at 1.97 Å
O ×1 at 0.5418 0.9341 0.1015; neighbours 2 O at 1.47 Å
O ×1 at 0.5697 0.9827 0.8765; neighbours 2 O at 1.47 Å
O ×1 at 0.8215 0.0746 0.4967; neighbours 1 Ge at 1.73 Å, 2 U at 2.28–2.49 Å
O ×1 at 0.8519 0.4534 0.5576; neighbours 1 Ge at 1.72 Å, 2 U at 2.29–2.52 Å
O ×1 at 0.1698 0.9457 0.5133; neighbours 1 Ge at 1.73 Å, 2 U at 2.27–2.48 Å
O ×1 at 0.1487 0.5692 0.4644; neighbours 1 Ge at 1.72 Å, 2 U at 2.28–2.52 Å
O ×1 at 0.7598 0.2661 0.8179; neighbours 1 O at 1.32 Å, 1 Ge at 1.92 Å
O ×1 at 0.2135 0.7467 0.1829; neighbours 1 O at 1.33 Å, 1 Ge at 1.92 Å
O ×1 at 0.4242 0.2447 0.4569; neighbours 1 Ge at 1.69 Å, 1 U at 2.21 Å
O ×1 at 0.5633 0.7681 0.5387; neighbours 1 Ge at 1.69 Å, 1 U at 2.19 Å
O ×1 at 0.2776 0.3466 0.7501; neighbours 1 U at 1.78 Å
O ×1 at 0.7306 0.6644 0.2665; neighbours 1 U at 1.78 Å
O ×1 at 0.9844 0.1663 0.2330; neighbours 1 U at 1.87 Å, 1 Cu at 1.87 Å
O ×1 at 0.0032 0.8622 0.7840; neighbours 1 U at 1.87 Å, 1 Cu at 1.89 Å
O ×1 at 0.4989 0.8049 0.9116; neighbours 2 O at 1.47 Å
O ×1 at 0.4938 0.0959 0.0122; neighbours 2 O at 1.47 Å
Volume 345.6 Å³ per formula unit, formation energy -728 kcal/mol

### Os2N4Cl10O
Space group I4/mmm (No. 139), 34 atoms in the conventional cell
Cell: a = 7.053 Å, c = 16.169 Å
Os ×4 at 0.0000 0.0000 0.8859; neighbours 1 O at 1.85 Å, 5 Cl at 2.24–2.28 Å
N ×4 at 0.5000 0.0000 0.0000
N ×4 at 0.0000 0.5000 0.7500
Cl ×4 at 0.0000 0.0000 0.7472; neighbours 1 Os at 2.24 Å
Cl ×16 at 0.2287 0.2287 0.8853; neighbours 1 Os at 2.28 Å
O ×2 at 0.0000 0.0000 0.0000; neighbours 2 Os at 1.85 Å
Volume 402.1 Å³ per formula unit, formation energy 347 kcal/mol